# Crystal structures (calculated, ±0.05 eV/atom)

### NaSi2N3
Space group Cmc2_1 (No. 36), 24 atoms in the conventional cell
Cell: a = 9.436 Å, b = 5.475 Å, c = 4.861 Å
Na ×4; neighbours 6 N at 2.39–3.09 Å
Si ×8; neighbours 4 N at 1.67–1.76 Å
N ×4; neighbours 2 Si at 1.67 Å, 4 Na at 2.39–3.09 Å
N ×8; neighbours 3 Si at 1.76 Å, 1 Na at 2.44 Å
Volume 62.8 Å³ per formula unit, formation energy -1.181 eV/atom

### Li4Si2O7
Space group P-42_1m (No. 113), 26 atoms in the conventional cell
Cell: a = 7.658 Å, c = 5.409 Å
Li ×8; neighbours 4 O at 1.91–1.97 Å
Si ×4; neighbours 4 O at 1.58–1.73 Å
O ×2; neighbours 2 Si at 1.63 Å
O ×4; neighbours 1 Si at 1.73 Å, 2 Li at 1.97 Å
O ×8; neighbours 1 Si at 1.58 Å, 3 Li at 1.91–1.95 Å
Volume 158.6 Å³ per formula unit, formation energy -2.348 eV/atom

### Li4V3P8O29
Space group P1 (No. 1), 88 atoms in the conventional cell
Cell: a = 9.482 Å, b = 9.514 Å, c = 14.242 Å, α = 84.42 °, β = 86.30 °, γ = 60.51 °
Li: neighbours 4 O at 1.84–2.24 Å
V: neighbours 6 O at 1.77–2.06 Å
P: neighbours 4 O at 1.46–1.62 Å
O: neighbours 1 to 2 P at 1.46–1.62 Å, 0 to 2 Li at 1.84–2.24 Å, 0 to 1 V at 1.77–2.06 Å
Volume 556.4 Å³ per formula unit, formation energy -2.422 eV/atom

### Li2Co3NiO8
Space group R3m (No. 160), 42 atoms in the conventional cell
Cell: a = 5.622 Å, c = 13.887 Å
Li ×3; neighbours 4 O at 1.89–1.95 Å
Li ×3; neighbours 6 O at 1.99 Å
Co ×9; neighbours 6 O at 1.82–1.94 Å
Ni ×3; neighbours 4 O at 1.86–1.93 Å
O ×3; neighbours 3 Co at 1.88 Å, 1 Li at 1.95 Å
O ×9; neighbours 2 Co at 1.82 Å, 2 Li at 1.89–2.00 Å
O ×9; neighbours 1 Ni at 1.86 Å, 2 Co at 1.90 Å, 1 Li at 1.99 Å
O ×3; neighbours 1 Ni at 1.93 Å, 3 Co at 1.94 Å
Volume 126.7 Å³ per formula unit, formation energy -1.342 eV/atom

### CeAuAs2
Space group P4/nmm (No. 129), 8 atoms in the conventional cell
Cell: a = 4.070 Å, c = 10.145 Å
Ce ×2; neighbours 8 As at 3.01–3.12 Å, 4 Au at 3.39 Å, 4 Ce at 4.07 Å
As ×2; neighbours 4 Au at 2.74 Å, 4 Ce at 3.01 Å
As ×2; neighbours 4 Ce at 3.12 Å
Au ×2; neighbours 4 As at 2.74 Å, 4 Au at 2.88 Å, 4 Ce at 3.39 Å
Volume 84.0 Å³ per formula unit, formation energy -0.913 eV/atom

### Tb2PdSi3
Space group P6/mmm (No. 191), 12 atoms in the conventional cell
Cell: a = 8.116 Å, c = 4.027 Å
Tb ×3; neighbours 4 Pd at 3.09 Å, 8 Si at 3.09 Å, 8 Tb at 4.03–4.06 Å
Tb ×1; neighbours 12 Si at 3.08 Å, 8 Tb at 4.03–4.06 Å
Si ×6; neighbours 2 Si at 2.33 Å, 1 Pd at 2.35 Å, 6 Tb at 3.08 Å
Pd ×2; neighbours 3 Si at 2.35 Å, 6 Tb at 3.09 Å
Volume 114.9 Å³ per formula unit, formation energy -0.950 eV/atom


# Crystal structures (±5 kJ/mol per atom)

### Mg6VZn
Space group Amm2 (No. 38), 16 atoms in the conventional cell
Cell: a = 4.888 Å, b = 6.184 Å, c = 10.673 Å
Mg ×4 at 0.0000 0.2589 0.0893; neighbours 1 Zn at 2.88 Å, 8 Mg at 2.98–3.20 Å, 2 V at 2.99 Å
Mg ×2 at 0.0000 0.5000 0.8346; neighbours 10 Mg at 3.03–3.10 Å, 2 Zn at 3.10 Å
Mg ×4 at 0.5000 0.2424 0.9153; neighbours 8 Mg at 3.00–3.19 Å, 2 V at 3.02–3.15 Å, 2 Zn at 3.04 Å
Mg ×2 at 0.5000 0.5000 0.6665; neighbours 10 Mg at 3.03–3.10 Å, 2 V at 3.09 Å
V ×2 at 0.5000 0.5000 0.1701; neighbours 2 Zn at 2.92 Å, 10 Mg at 2.99–3.15 Å
Zn ×2 at 0.0000 0.5000 0.3201; neighbours 8 Mg at 2.88–3.10 Å, 2 V at 2.92 Å
Volume 161.3 Å³ per formula unit, formation energy 113 kJ/mol

### Co3Mo6TeO42
Space group P1 (No. 1), 104 atoms in the conventional cell
Cell: a = 10.748 Å, b = 10.946 Å, c = 13.862 Å, α = 89.70 °, β = 88.72 °, γ = 89.12 °
Co: neighbours 3 to 6 O at 1.56–2.09 Å
Te: neighbours 6 O at 1.86–2.23 Å
Mo: neighbours 5 to 6 O at 1.66–2.70 Å
O: neighbours 0 to 1 Te at 1.86–2.23 Å, 0 to 2 Mo at 1.66–2.70 Å, 0 to 2 O at 1.21–1.47 Å, 0 to 1 Co at 1.56–2.09 Å
Volume 815.2 Å³ per formula unit, formation energy -3940 kJ/mol